# Relaxed crystal structures (calculated, machine-learned potential, ±0.05 eV/atom)

Na2Cu3VS4
Space group Cm (No. 8), 20 atoms in the conventional cell
Cell: a = 15.060 Å, b = 3.856 Å, c = 6.693 Å, β = 116.27 °
Na ×2 at 0.5077 0.0000 0.5009; neighbours 6 S at 2.76–2.97 Å
Na ×2 at 0.5062 0.5000 0.0105; neighbours 6 S at 2.76–2.95 Å
V ×2 at 0.8111 0.0000 0.4656; neighbours 4 S at 2.27–2.38 Å
Cu ×2 at 0.8025 0.5000 0.9832; neighbours 4 S at 2.36–2.49 Å
Cu ×2 at 0.6866 0.5000 0.5372; neighbours 4 S at 2.29–2.41 Å
Cu ×2 at 0.6843 0.0000 0.0044; neighbours 4 S at 2.32–2.50 Å
S ×2 at 0.8696 0.0000 0.2017; neighbours 1 V at 2.30 Å, 3 Cu at 2.36–2.50 Å, 3 Na at 2.86–2.89 Å
S ×2 at 0.8648 0.5000 0.6959; neighbours 2 V at 2.38 Å, 2 Cu at 2.41–2.49 Å, 3 Na at 2.95–2.97 Å
S ×2 at 0.6250 0.5000 0.7939; neighbours 4 Cu at 2.29–2.40 Å, 3 Na at 2.76 Å
S ×2 at 0.6431 0.0000 0.3068; neighbours 1 V at 2.27 Å, 3 Cu at 2.36 Å, 3 Na at 2.86–2.88 Å
Volume 174.3 Å³ per formula unit, formation energy -0.812 eV/atom

---

NaCu4Sb2
Space group R-3m (No. 166), 21 atoms in the conventional cell
Cell: a = 4.245 Å, c = 24.892 Å
Na ×3 at 0.6667 0.3333 0.3333; neighbours 6 Sb at 3.23 Å, 2 Cu at 3.53 Å
Cu ×6 at 0.6667 0.3333 0.4751; neighbours 9 Cu at 2.54–3.11 Å, 4 Sb at 2.67–2.84 Å, 1 Na at 3.53 Å
Cu ×6 at 0.0000 0.0000 0.4483; neighbours 7 Cu at 2.54–3.11 Å, 3 Sb at 2.57 Å
Sb ×6 at 0.6667 0.3333 0.5824; neighbours 7 Cu at 2.57–2.84 Å, 3 Na at 3.23 Å
Volume 129.5 Å³ per formula unit, formation energy -0.168 eV/atom

---

NaCu3TiSe4
Space group P-43m (No. 215), 9 atoms in the conventional cell
Cell: a = 5.847 Å
Na ×1 at 0.0000 0.0000 0.0000; neighbours 4 Se at 2.69 Å
Ti ×1 at 0.5000 0.5000 0.5000; neighbours 4 Se at 2.37 Å
Cu ×3 at 0.5000 0.0000 0.5000; neighbours 4 Se at 2.48 Å
Se ×4 at 0.7340 0.7340 0.7340; neighbours 1 Ti at 2.37 Å, 3 Cu at 2.48 Å, 1 Na at 2.69 Å
Volume 199.9 Å³ per formula unit, formation energy -0.813 eV/atom